## Crystal structures of Na5LiFe2C2P2O14 (computed, from a machine-learned potential, ±7 meV/atom)

A) P1, 294.0 Å³ per formula unit, relative energy 2 meV/atom; a = 6.562 Å, b = 8.780 Å, c = 10.209 Å, α = 91.5 °, β = 90.0 °, γ = 90.7 °
   Na: 5 to 7 O at 2.24–2.93 Å
   Li: 4 O at 2.05–2.28 Å
   Fe: 6 O at 2.06–2.37 Å
   P: 4 O at 1.52–1.55 Å
   C: 3 O at 1.28–1.30 Å
   O: 0 to 1 C at 1.28–1.30 Å, 1 to 4 Na at 2.24–2.93 Å, 0 to 1 Fe at 2.06–2.37 Å, 0 to 2 Li at 2.05–2.28 Å, 0 to 1 P at 1.52–1.55 Å

B) P1, 292.5 Å³ per formula unit, relative energy 1 meV/atom; a = 5.086 Å, b = 6.516 Å, c = 8.827 Å, α = 89.2 °, β = 89.2 °, γ = 89.8 °
   Na: 6 to 7 O at 2.25–2.78 Å
   Li: 4 O at 2.04–2.18 Å
   Fe: 6 O at 2.05–2.37 Å
   P: 4 O at 1.53–1.55 Å
   C: 3 O at 1.28 Å
   O: 0 to 1 C at 1.28 Å, 0 to 1 Li at 2.04–2.18 Å, 1 to 4 Na at 2.25–2.78 Å, 0 to 1 Fe at 2.05–2.37 Å, 0 to 1 P at 1.53–1.55 Å

C) P1, 292.2 Å³ per formula unit, relative energy 3 meV/atom; a = 6.535 Å, b = 8.797 Å, c = 10.187 Å, α = 89.3 °, β = 89.8 °, γ = 86.3 °
   Na: 6 to 7 O at 2.24–2.90 Å
   Li: 3 to 4 O at 2.02–2.12 Å
   Fe: 6 O at 2.05–2.59 Å
   P: 4 O at 1.52–1.55 Å
   C: 3 O at 1.27–1.29 Å
   O: 0 to 1 C at 1.27–1.29 Å, 1 to 4 Na at 2.24–2.90 Å, 0 to 1 Fe at 2.05–2.59 Å, 0 to 1 Li at 2.02–2.12 Å, 0 to 1 P at 1.52–1.55 Å

D) P2_1, 293.5 Å³ per formula unit, relative energy 1 meV/atom; a = 8.799 Å, b = 6.527 Å, c = 10.221 Å, β = 90.5 °
   Na: 6 to 7 O at 2.25–2.91 Å
   Li: 4 O at 2.03–2.11 Å
   Fe: 6 O at 2.04–2.33 Å
   P: 4 O at 1.52–1.55 Å
   C: 3 O at 1.28–1.29 Å
   O: 0 to 1 C at 1.28–1.29 Å, 0 to 1 Li at 2.03–2.11 Å, 1 to 4 Na at 2.25–2.91 Å, 0 to 1 Fe at 2.04–2.33 Å, 0 to 1 P at 1.52–1.55 Å

E) Pm, 295.6 Å³ per formula unit, relative energy 0 meV/atom; a = 5.028 Å, b = 6.691 Å, c = 8.790 Å, β = 91.4 °
   Na: 6 to 7 O at 2.26–2.80 Å
   Li: 4 O at 1.97–2.16 Å
   Fe: 5 to 6 O at 2.03–2.22 Å
   P: 4 O at 1.53–1.55 Å
   C: 3 O at 1.28–1.30 Å
   O: 0 to 1 C at 1.28–1.30 Å, 0 to 1 Li at 1.97–2.16 Å, 2 to 4 Na at 2.26–2.80 Å, 0 to 1 Fe at 2.03–2.22 Å, 0 to 1 P at 1.53–1.55 Å

F) P-1, 293.4 Å³ per formula unit, relative energy 0 meV/atom; a = 6.524 Å, b = 8.807 Å, c = 10.222 Å, α = 90.5 °, β = 90.2 °, γ = 92.3 °
   Na: 6 to 7 O at 2.24–2.98 Å
   Li: 4 O at 2.02–2.10 Å
   Fe: 6 O at 2.04–2.33 Å
   P: 4 O at 1.52–1.55 Å
   C: 3 O at 1.28 Å
   O: 0 to 1 C at 1.28 Å, 0 to 1 Li at 2.02–2.10 Å, 1 to 4 Na at 2.24–2.98 Å, 0 to 1 Fe at 2.04–2.33 Å, 0 to 1 P at 1.52–1.55 Å

## Crystal structures of NaLi5Fe2C2P2O14 (±4 kcal/mol)

1) Pc, 268.0 Å³ per formula unit, energy above the lowest 2.4 kcal/mol
   Na: 7 O at 2.25–3.04 Å
   Li: 4 to 5 O at 1.88–2.45 Å
   Fe: 6 O at 2.02–2.31 Å
   P: 4 O at 1.52–1.55 Å
   C: 3 O at 1.28–1.30 Å
   O: 0 to 1 C at 1.28–1.30 Å, 1 to 3 Li at 1.88–2.45 Å, 0 to 1 Na at 2.25–3.04 Å, 0 to 1 Fe at 2.02–2.31 Å, 0 to 1 P at 1.52–1.55 Å
2) P1, 268.5 Å³ per formula unit, energy above the lowest 3.3 kcal/mol
   Na: 6 to 7 O at 2.12–2.82 Å
   Li: 4 to 5 O at 1.90–2.47 Å
   Fe: 6 O at 2.01–2.35 Å
   P: 4 O at 1.51–1.55 Å
   C: 3 O at 1.27–1.30 Å
   O: 0 to 1 C at 1.27–1.30 Å, 0 to 3 Li at 1.90–2.47 Å, 0 to 1 Na at 2.12–2.82 Å, 0 to 1 Fe at 2.01–2.35 Å, 0 to 1 P at 1.51–1.55 Å
3) P-1, 267.1 Å³ per formula unit, energy above the lowest 0.2 kcal/mol
   Na: 7 O at 2.26–3.05 Å
   Li: 4 to 5 O at 1.87–2.29 Å
   Fe: 6 O at 2.04–2.31 Å
   P: 4 O at 1.51–1.55 Å
   C: 3 O at 1.27–1.30 Å
   O: 0 to 1 C at 1.27–1.30 Å, 1 to 3 Li at 1.87–2.29 Å, 0 to 1 Na at 2.26–3.05 Å, 0 to 1 Fe at 2.04–2.31 Å, 0 to 1 P at 1.51–1.55 Å
4) P2_1, 267.3 Å³ per formula unit, energy above the lowest 1.7 kcal/mol
   Na: 6 O at 2.26–2.81 Å
   Li: 4 to 5 O at 1.86–2.29 Å
   Fe: 6 O at 2.02–2.31 Å
   P: 4 O at 1.52–1.55 Å
   C: 3 O at 1.28–1.30 Å
   O: 0 to 1 C at 1.28–1.30 Å, 1 to 3 Li at 1.86–2.29 Å, 0 to 1 Na at 2.26–2.81 Å, 0 to 1 Fe at 2.02–2.31 Å, 0 to 1 P at 1.52–1.55 Å
5) P1, 270.5 Å³ per formula unit, energy above the lowest 0.0 kcal/mol
   Na: 7 O at 2.25–2.89 Å
   Li: 4 to 5 O at 1.84–2.39 Å
   Fe: 5 to 6 O at 2.00–2.34 Å
   P: 4 O at 1.52–1.55 Å
   C: 3 O at 1.25–1.31 Å
   O: 0 to 1 C at 1.25–1.31 Å, 1 to 2 Li at 1.84–2.39 Å, 0 to 2 Na at 2.25–2.89 Å, 0 to 1 Fe at 2.00–2.34 Å, 0 to 1 P at 1.52–1.55 Å
6) P1, 267.2 Å³ per formula unit, energy above the lowest 1.0 kcal/mol
   Na: 6 to 7 O at 2.24–2.81 Å
   Li: 4 to 5 O at 1.86–2.48 Å
   Fe: 6 O at 1.99–2.49 Å
   P: 4 O at 1.51–1.56 Å
   C: 3 O at 1.26–1.30 Å
   O: 0 to 1 C at 1.26–1.30 Å, 1 to 3 Li at 1.86–2.48 Å, 0 to 2 Na at 2.24–2.81 Å, 0 to 1 Fe at 1.99–2.49 Å, 0 to 1 P at 1.51–1.56 Å

## LFe2SiC in Cmcm (No. 63): L = Dy, Ho, Er, Tm and Lu (±0.05 eV/atom)

| compound | a (Å) | b (Å) | c (Å) | L–C distance (Å) | formation energy (eV/atom) |
| --- | --- | --- | --- | --- | --- |
| DyFe2SiC | 3.716 | 10.476 | 6.760 | 2.56 | -0.496 |
| HoFe2SiC | 3.700 | 10.465 | 6.755 | 2.55 | -0.501 |
| ErFe2SiC | 3.681 | 10.457 | 6.749 | 2.55 | -0.507 |
| TmFe2SiC | 3.665 | 10.456 | 6.741 | 2.54 | -0.501 |
| LuFe2SiC | 3.647 | 10.448 | 6.727 | 2.53 | -0.506 |

## Crystal structures of Na2LiFeCPO7 (±8 kJ/mol)

a) P1, 144.4 Å³ per formula unit, energy above the lowest 0.6 kJ/mol; a = 6.642 Å, b = 8.696 Å, c = 10.016 Å, α = 91.0 °, β = 90.2 °, γ = 92.9 °
   Na: 6 to 7 O at 2.23–2.92 Å
   Li: 3 to 4 O at 1.95–2.26 Å
   Fe: 5 to 6 O at 2.03–2.23 Å
   P: 4 O at 1.52–1.55 Å
   C: 3 O at 1.28–1.30 Å
   O: 0 to 1 C at 1.28–1.30 Å, 0 to 2 Li at 1.95–2.26 Å, 1 to 4 Na at 2.23–2.92 Å, 0 to 1 Fe at 2.03–2.23 Å, 0 to 1 P at 1.52–1.55 Å

b) P1, 144.1 Å³ per formula unit, energy above the lowest 0.0 kJ/mol; a = 5.029 Å, b = 6.580 Å, c = 8.731 Å, α = 93.9 °, β = 91.5 °, γ = 90.0 °
   Na: 6 to 7 O at 2.25–2.79 Å
   Li: 4 O at 1.92–2.36 Å
   Fe: 5 to 6 O at 2.03–2.30 Å
   P: 4 O at 1.53–1.55 Å
   C: 3 O at 1.28 Å
   O: 0 to 1 C at 1.28 Å, 0 to 1 Li at 1.92–2.36 Å, 1 to 3 Na at 2.25–2.79 Å, 0 to 1 Fe at 2.03–2.30 Å, 0 to 1 P at 1.53–1.55 Å

c) P1, 144.2 Å³ per formula unit, energy above the lowest 1.5 kJ/mol; a = 6.638 Å, b = 8.690 Å, c = 10.007 Å, α = 91.0 °, β = 90.0 °, γ = 91.4 °
   Na: 6 to 7 O at 2.22–2.93 Å
   Li: 4 O at 1.93–2.21 Å
   Fe: 5 to 6 O at 2.03–2.21 Å
   P: 4 O at 1.52–1.55 Å
   C: 3 O at 1.28–1.30 Å
   O: 0 to 1 C at 1.28–1.30 Å, 0 to 2 Li at 1.93–2.21 Å, 1 to 4 Na at 2.22–2.93 Å, 0 to 1 Fe at 2.03–2.21 Å, 0 to 1 P at 1.52–1.55 Å

d) Pc, 144.0 Å³ per formula unit, energy above the lowest 2.6 kJ/mol; a = 8.671 Å, b = 6.510 Å, c = 10.216 Å, β = 92.9 °
   Na: 6 to 7 O at 2.20–3.05 Å
   Li: 4 O at 1.94–2.42 Å
   Fe: 6 O at 2.05–2.45 Å
   P: 4 O at 1.52–1.55 Å
   C: 3 O at 1.28–1.30 Å
   O: 0 to 1 C at 1.28–1.30 Å, 0 to 1 Li at 1.94–2.42 Å, 1 to 3 Na at 2.20–3.05 Å, 0 to 1 Fe at 2.05–2.45 Å, 0 to 1 P at 1.52–1.55 Å

e) P1, 144.8 Å³ per formula unit, energy above the lowest 0.1 kJ/mol; a = 6.661 Å, b = 8.660 Å, c = 10.050 Å, α = 87.8 °, β = 89.8 °, γ = 88.6 °
   Na: 5 to 7 O at 2.19–2.88 Å
   Li: 4 O at 1.94–2.29 Å
   Fe: 5 to 6 O at 2.03–2.55 Å
   P: 4 O at 1.53–1.55 Å
   C: 3 O at 1.28–1.30 Å
   O: 0 to 1 C at 1.28–1.30 Å, 0 to 2 Li at 1.94–2.29 Å, 1 to 3 Na at 2.19–2.88 Å, 0 to 1 Fe at 2.03–2.55 Å, 0 to 1 P at 1.53–1.55 Å

f) P1, 145.0 Å³ per formula unit, energy above the lowest 1.2 kJ/mol; a = 6.674 Å, b = 8.663 Å, c = 10.037 Å, α = 92.0 °, β = 90.2 °, γ = 90.4 °
   Na: 5 to 7 O at 2.17–2.99 Å
   Li: 4 O at 1.97–2.22 Å
   Fe: 5 to 6 O at 2.03–2.57 Å
   P: 4 O at 1.53–1.55 Å
   C: 3 O at 1.27–1.30 Å
   O: 0 to 1 C at 1.27–1.30 Å, 1 to 3 Na at 2.17–2.99 Å, 0 to 2 Li at 1.97–2.22 Å, 0 to 1 Fe at 2.03–2.57 Å, 0 to 1 P at 1.53–1.55 Å

## Relaxed crystal structures (±0.05 eV per atom)

### Fe3C9Te2O9
Space group P-1 (No. 2), 46 atoms in the conventional cell
Cell: a = 6.879 Å, b = 9.283 Å, c = 12.944 Å, α = 95.12 °, β = 95.59 °, γ = 110.37 °
Fe ×2 at 0.1248 0.8903 0.2458
Fe ×2 at 0.4288 0.2759 0.1639
Fe ×2 at 0.2830 0.1874 0.3426
Te ×2 at 0.0513 0.1088 0.1680
Te ×2 at 0.4970 0.9378 0.7514
C ×2 at 0.7867 0.2320 0.6747
C ×2 at 0.0815 0.7759 0.1223
C ×2 at 0.5051 0.3596 0.3910
C ×2 at 0.7034 0.3903 0.1925
C ×2 at 0.5745 0.7839 0.9703
C ×2 at 0.2688 0.0761 0.4489
C ×2 at 0.9019 0.7307 0.6153
C ×2 at 0.6480 0.5588 0.8492
C ×2 at 0.8618 0.8085 0.2769
O ×2 at 0.2665 0.6887 0.3741
O ×2 at 0.6955 0.7482 0.2949
O ×2 at 0.5788 0.8215 0.0575
O ×2 at 0.9521 0.2966 0.9581
O ×2 at 0.1214 0.5378 0.7917
O ×2 at 0.9832 0.3216 0.4148
O ×2 at 0.3066 0.5467 0.1408
O ×2 at 0.7358 0.9868 0.4784
O ×2 at 0.3561 0.5312 0.5734
Volume 382.2 Å³ per formula unit, formation energy -16.31 eV per formula unit

---

### Fe2WC10Te2O10
Space group P-1 (No. 2), 50 atoms in the conventional cell
Cell: a = 6.836 Å, b = 9.418 Å, c = 13.490 Å, α = 79.04 °, β = 82.97 °, γ = 84.42 °
Fe ×2 at 0.7149 0.5108 0.2315
Fe ×2 at 0.6411 0.1651 0.1383
Te ×2 at 0.9166 0.2814 0.1970
Te ×2 at 0.5632 0.6054 0.8259
W ×2 at 0.5973 0.2320 0.3380
C ×2 at 0.5789 0.9203 0.8694
C ×2 at 0.4547 0.3566 0.7165
C ×2 at 0.5808 0.6509 0.5693
C ×2 at 0.0855 0.4474 0.7055
C ×2 at 0.2954 0.7733 0.9942
C ×2 at 0.6456 0.8835 0.6330
C ×2 at 0.7886 0.9955 0.1547
C ×2 at 0.2868 0.9758 0.6252
C ×2 at 0.2271 0.3826 0.8899
C ×2 at 0.7801 0.2536 0.4421
O ×2 at 0.1933 0.3138 0.9689
O ×2 at 0.8820 0.8874 0.1663
O ×2 at 0.7443 0.2671 0.9209
O ×2 at 0.7730 0.9063 0.3971
O ×2 at 0.1171 0.7347 0.4999
O ×2 at 0.5545 0.2668 0.6855
O ×2 at 0.6783 0.5888 0.5143
O ×2 at 0.7160 0.9764 0.8770
O ×2 at 0.9564 0.4197 0.6682
O ×2 at 0.2199 0.0489 0.3851
Volume 421.9 Å³ per formula unit, formation energy -17.26 eV per formula unit

---

### Fe5SiC
Space group Cmcm (No. 63), 56 atoms in the conventional cell
Cell: a = 9.957 Å, b = 7.864 Å, c = 7.430 Å
Fe ×8 at 0.1210 0.1848 0.7500
Fe ×8 at 0.3751 0.5000 0.5000
Fe ×4 at 0.0000 0.8485 0.7500
Fe ×16 at 0.1490 0.3389 0.4397
Fe ×4 at 0.0000 0.4668 0.7500
Si ×8 at 0.2477 0.4248 0.7500
C ×8 at 0.0000 0.8072 0.0376
Volume 72.7 Å³ per formula unit, formation energy -0.54 eV per formula unit

---

### Sm2Fe20Si2C
Space group P-1 (No. 2), 25 atoms in the conventional cell
Cell: a = 6.400 Å, b = 7.760 Å, c = 7.790 Å, α = 81.27 °, β = 65.80 °, γ = 66.55 °
Sm ×2 at 0.8724 0.7504 0.2549
Fe ×2 at 0.6508 0.1753 0.4153
Fe ×2 at 0.6468 0.9194 0.6771
Fe ×2 at 0.0578 0.6636 0.5802
Fe ×2 at 0.0587 0.0800 0.1593
Fe ×2 at 0.2194 0.5754 0.8387
Fe ×2 at 0.2342 0.3266 0.0785
Fe ×2 at 0.3193 0.4241 0.3227
Fe ×2 at 0.3167 0.8223 0.9217
Fe ×2 at 0.6287 0.2510 0.7499
Fe ×1 at 0.0000 0.0000 0.5000
Fe ×1 at 0.5000 0.5000 0.5000
Si ×1 at 0.5000 0.0000 0.0000
Si ×1 at 0.5000 0.5000 0.0000
C ×1 at 0.5000 0.0000 0.5000
Volume 323.7 Å³ per formula unit, formation energy -1.79 eV per formula unit

---

### Sm2Fe15Si2C
Space group C2/m (No. 12), 40 atoms in the conventional cell
Cell: a = 9.726 Å, b = 8.453 Å, c = 6.477 Å, β = 99.34 °
Sm ×4 at 0.3436 0.0000 0.1506
Fe ×4 at 0.6559 0.0000 0.3523
Fe ×8 at 0.4079 0.2551 0.8401
Fe ×4 at 0.5000 0.2223 0.5000
Fe ×8 at 0.1528 0.1493 0.8027
Fe ×2 at 0.5000 0.5000 0.0000
Fe ×4 at 0.7500 0.2500 0.5000
Si ×4 at 0.1015 0.0000 0.4023
C ×2 at 0.5000 0.0000 0.5000
Volume 262.7 Å³ per formula unit, formation energy -0.90 eV per formula unit

---

### TbFe2SiC
Space group Cmcm (No. 63), 20 atoms in the conventional cell
Cell: a = 3.738 Å, b = 10.485 Å, c = 6.771 Å
Tb ×4 at 0.5000 0.4508 0.7500
Fe ×8 at 0.5000 0.1660 0.5620
Si ×4 at 0.0000 0.2310 0.7500
C ×4 at 0.5000 0.0000 0.5000
Volume 66.3 Å³ per formula unit, formation energy -2.44 eV per formula unit

## Crystal structures of Li2FeC2O6 (±7 kJ/mol)

A) P2_1/c, 139.7 Å³ per formula unit, energy above the lowest 50.7 kJ/mol; a = 5.148 Å, b = 7.467 Å, c = 7.831 Å, β = 111.8 °
   Li: 4 O at 1.91–2.09 Å
   Fe: 6 O at 2.02–2.23 Å
   C: 3 O at 1.27–1.29 Å
   O: 1 C at 1.27–1.29 Å, 1 to 2 Li at 1.91–2.09 Å, 1 Fe at 2.02–2.23 Å

B) P-1, 103.8 Å³ per formula unit, energy above the lowest 0.0 kJ/mol; a = 4.727 Å, b = 4.763 Å, c = 5.585 Å, α = 76.9 °, β = 72.5 °, γ = 60.4 °
   Li: 4 O at 1.89–2.06 Å
   Fe: 6 O at 2.08–2.20 Å
   C: 3 O at 1.27–1.30 Å
   O: 1 C at 1.27–1.30 Å, 1 to 2 Li at 1.89–2.06 Å, 1 Fe at 2.08–2.20 Å

C) Fdd2, 119.5 Å³ per formula unit, energy above the lowest 46.3 kJ/mol; a = 11.105 Å, b = 16.454 Å, c = 5.232 Å
   Li: 4 O at 1.94–2.08 Å
   Fe: 6 O at 2.06–2.32 Å
   C: 3 O at 1.28 Å
   O: 1 C at 1.28 Å, 1 to 2 Li at 1.94–2.08 Å, 1 Fe at 2.06–2.32 Å

D) P2_1/c, 126.2 Å³ per formula unit, energy above the lowest 103.2 kJ/mol; a = 6.332 Å, b = 9.584 Å, c = 8.954 Å, β = 111.7 °
   Li: 4 O at 1.88–2.13 Å
   Fe: 5 O at 2.02–2.17 Å
   C: 3 O at 1.25–1.30 Å
   O: 1 C at 1.25–1.30 Å, 1 to 2 Li at 1.88–2.13 Å, 0 to 1 Fe at 2.02–2.17 Å

## Crystal structures of FeC2O6 (±7 meV/atom)

a) P-1, 89.5 Å³ per formula unit, relative energy 7 meV/atom; a = 4.525 Å, b = 4.627 Å, c = 4.860 Å, α = 88.2 °, β = 89.6 °, γ = 61.7 °
   Fe: 6 O at 1.89–2.05 Å
   C: 3 O at 1.25–1.30 Å
   O: 1 C at 1.25–1.30 Å, 1 Fe at 1.89–2.05 Å

b) Fddd, 97.9 Å³ per formula unit, relative energy 431 meV/atom; a = 5.090 Å, b = 8.790 Å, c = 17.497 Å
   Fe: 6 O at 1.63–1.95 Å
   C: 2 O at 1.25 Å, 1 C at 1.52 Å
   O: 0 to 1 C at 1.25 Å, 1 Fe at 1.63–1.95 Å

c) P-1, 92.5 Å³ per formula unit, relative energy 0 meV/atom; a = 4.585 Å, b = 8.007 Å, c = 10.414 Å, α = 97.0 °, β = 102.6 °, γ = 90.2 °
   Fe: 6 O at 1.85–2.03 Å
   C: 3 O at 1.24–1.33 Å
   O: 1 C at 1.24–1.33 Å, 1 Fe at 1.85–2.03 Å

d) Cccm, 98.0 Å³ per formula unit, relative energy 431 meV/atom; a = 5.093 Å, b = 8.810 Å, c = 17.483 Å
   Fe: 6 O at 1.63–1.95 Å
   C: 2 O at 1.25 Å, 1 C at 1.52 Å
   O: 0 to 1 C at 1.25 Å, 1 Fe at 1.63–1.95 Å